## Crystal structure (computed, machine-learned potential, ±0.05 eV/atom)

Mg14ZrNi
Space group Amm2 (No. 38), 32 atoms in the conventional cell
Cell: a = 9.995 Å, b = 6.116 Å, c = 11.172 Å
Mg ×2 at 0.0000 0.5000 0.6661
Mg ×2 at 0.0000 0.0000 0.6691
Mg ×4 at 0.5000 0.7636 0.4348
Mg ×4 at 0.0000 0.7452 0.4177
Mg ×8 at 0.2597 0.7503 0.5829
Mg ×4 at 0.2464 0.0000 0.3308
Mg ×4 at 0.2845 0.5000 0.3149
Zr ×2 at 0.5000 0.5000 0.6819
Ni ×2 at 0.5000 0.0000 0.6530
Volume 341.5 Å³ per formula unit, formation energy 0.037 eV/atom